Crystal structure (computed, ±0.9 kcal/mol per atom)

Ac2Br2O
Space group P4/mmm (No. 123), 5 atoms in the conventional cell
Cell: a = 4.564 Å, c = 13.884 Å
Ac ×2 at 0.0000 0.0000 0.1596; neighbours 1 O at 2.22 Å, 1 Br at 2.81 Å
Br ×2 at 0.0000 0.0000 0.6378; neighbours 1 Ac at 2.81 Å
O ×1 at 0.0000 0.0000 0.0000; neighbours 2 Ac at 2.22 Å
Volume 289.3 Å³ per formula unit, formation energy -155 kcal/mol

---

Crystal structures (±1.5 kcal/mol per atom)

### AcBrO
Space group P4/nmm (No. 129), 6 atoms in the conventional cell, origin choice 2
Cell: a = 4.270 Å, c = 7.445 Å
Ac ×2 at 0.7500 0.7500 0.8329; neighbours 4 O at 2.47 Å, 6 Br at 3.37–3.98 Å
Br ×2 at 0.2500 0.2500 0.6331; neighbours 6 Ac at 3.37–3.98 Å
O ×2 at 0.7500 0.2500 0.0000; neighbours 4 Ac at 2.47 Å
Volume 67.9 Å³ per formula unit, formation energy -231 kcal/mol

### CaAc3
Space group P6_3/mmc (No. 194), 8 atoms in the conventional cell
Cell: a = 7.941 Å, c = 6.389 Å
Ca ×2 at 0.3333 0.6667 0.7500; neighbours 12 Ac at 3.93–3.97 Å
Ac ×6 at 0.1669 0.3337 0.2500; neighbours 4 Ca at 3.93–3.97 Å, 8 Ac at 3.93–3.98 Å
Volume 174.5 Å³ per formula unit, formation energy 5 kcal/mol

### Ca3Ac
Space group Fm-3m (No. 225), 16 atoms in the conventional cell
Cell: a = 8.779 Å
Ca ×8 at 0.2500 0.7500 0.7500; neighbours 10 Ca at 3.80–4.39 Å, 4 Ac at 3.80 Å
Ca ×4 at 0.0000 0.0000 0.5000; neighbours 8 Ca at 3.80 Å, 6 Ac at 4.39 Å
Ac ×4 at 0.5000 0.5000 0.0000; neighbours 14 Ca at 3.80–4.39 Å
Volume 169.1 Å³ per formula unit, formation energy 6 kcal/mol

### CaAcIn2
Space group Fm-3m (No. 225), 16 atoms in the conventional cell
Cell: a = 7.916 Å
Ca ×4 at 0.0000 0.0000 0.0000; neighbours 8 In at 3.43 Å, 6 Ac at 3.96 Å
Ac ×4 at 0.0000 0.5000 0.0000; neighbours 8 In at 3.43 Å, 6 Ca at 3.96 Å
In ×8 at 0.2500 0.2500 0.2500; neighbours 4 Ac at 3.43 Å, 4 Ca at 3.43 Å
Volume 124.0 Å³ per formula unit, formation energy -47 kcal/mol

### CaMg2Ac
Space group Fm-3m (No. 225), 16 atoms in the conventional cell
Cell: a = 8.056 Å
Ca ×4 at 0.5000 0.5000 0.5000; neighbours 8 Mg at 3.49 Å, 6 Ac at 4.03 Å
Ac ×4 at 0.0000 0.0000 0.0000; neighbours 8 Mg at 3.49 Å, 6 Ca at 4.03 Å
Mg ×8 at 0.7500 0.2500 0.7500; neighbours 4 Ac at 3.49 Å, 4 Ca at 3.49 Å
Volume 130.7 Å³ per formula unit, formation energy -9 kcal/mol

### CaAcRh2
Space group Fm-3m (No. 225), 16 atoms in the conventional cell
Cell: a = 7.066 Å
Ca ×4 at 0.5000 0.0000 0.0000; neighbours 8 Rh at 3.06 Å, 6 Ac at 3.53 Å
Ac ×4 at 0.0000 0.0000 0.0000; neighbours 8 Rh at 3.06 Å, 6 Ca at 3.53 Å, 12 Ac at 5.00 Å
Rh ×8 at 0.2500 0.2500 0.2500; neighbours 4 Ac at 3.06 Å, 4 Ca at 3.06 Å, 6 Rh at 3.53 Å
Volume 88.2 Å³ per formula unit, formation energy -33 kcal/mol

### Ac3Cd
Space group P6_3/mmc (No. 194), 8 atoms in the conventional cell
Cell: a = 7.581 Å, c = 5.972 Å
Ac ×6 at 0.3478 0.1739 0.7500; neighbours 12 Ac at 3.63–5.22 Å, 4 Cd at 3.65–3.79 Å
Cd ×2 at 0.6667 0.3333 0.2500; neighbours 12 Ac at 3.65–3.79 Å
Volume 148.6 Å³ per formula unit, formation energy -3 kcal/mol

### AcCd3
Space group P2_1/m (No. 11), 8 atoms in the conventional cell
Cell: a = 7.076 Å, b = 4.960 Å, c = 7.109 Å, β = 119.70 °
Ac ×2 at 0.3324 0.2500 0.1625; neighbours 12 Cd at 3.37–3.57 Å, 8 Ac at 4.75–4.96 Å
Cd ×2 at 0.1508 0.7500 0.3531; neighbours 6 Cd at 3.07–3.17 Å, 4 Ac at 3.37–3.57 Å
Cd ×2 at 0.1452 0.7500 0.7921; neighbours 6 Cd at 3.08–3.14 Å, 4 Ac at 3.37–3.55 Å
Cd ×2 at 0.7038 0.7500 0.3548; neighbours 6 Cd at 3.07–3.17 Å, 4 Ac at 3.37–3.57 Å
Volume 108.4 Å³ per formula unit, formation energy -26 kcal/mol